Relaxed crystal structures (computed, machine-learned potential, ±0.7 kcal/mol per atom)

### Rb2CuV2P2O12
Space group P2_1/c (No. 14), 38 atoms in the conventional cell
Cell: a = 4.923 Å, b = 11.425 Å, c = 9.452 Å, β = 93.55 °
Rb ×4 at 0.5624 0.3631 0.3927; neighbours 12 O at 2.83–3.75 Å
V ×4 at 0.9458 0.8886 0.7517; neighbours 5 O at 1.62–2.09 Å
Cu ×2 at 0.5000 0.0000 0.5000; neighbours 4 O at 1.91–1.97 Å
P ×4 at 0.9929 0.8609 0.4165; neighbours 4 O at 1.52–1.56 Å
O ×4 at 0.9229 0.1709 0.4292; neighbours 1 P at 1.54 Å, 1 V at 1.98 Å, 1 Rb at 2.83 Å
O ×4 at 0.9232 0.2628 0.1806; neighbours 1 P at 1.52 Å, 1 V at 1.94 Å, 2 Rb at 2.99–3.47 Å
O ×4 at 0.9004 0.4750 0.6331; neighbours 1 V at 1.62 Å, 3 Rb at 2.93–3.25 Å
O ×4 at 0.3701 0.1248 0.2106; neighbours 1 V at 1.62 Å, 3 Rb at 3.17–3.33 Å
O ×4 at 0.1653 0.9704 0.3796; neighbours 1 P at 1.56 Å, 1 Cu at 1.97 Å, 1 V at 2.09 Å, 1 Rb at 3.22 Å
O ×4 at 0.3099 0.3870 0.1052; neighbours 1 P at 1.52 Å, 1 Cu at 1.91 Å, 2 Rb at 2.93–3.75 Å
Volume 265.3 Å³ per formula unit, formation energy -1033 kcal/mol

### CuSb3P6O24
Space group R3 (No. 146), 102 atoms in the conventional cell
Cell: a = 8.189 Å, c = 22.026 Å
Cu ×3 at 0.0000 0.0000 0.8513; neighbours 6 O at 1.93–1.95 Å
Sb ×3 at 0.3333 0.6667 0.8155; neighbours 6 O at 1.94 Å
Sb ×3 at 0.6667 0.3333 0.6907; neighbours 6 O at 1.93 Å
Sb ×3 at 0.6667 0.3333 0.9750; neighbours 6 O at 1.93 Å
P ×9 at 0.7197 0.7158 0.7525; neighbours 4 O at 1.49–1.54 Å
P ×9 at 0.0460 0.6717 0.9152; neighbours 4 O at 1.49–1.55 Å
O ×9 at 0.5301 0.8655 0.9762; neighbours 1 P at 1.54 Å, 1 Sb at 1.93 Å
O ×9 at 0.5557 0.7530 0.7651; neighbours 1 P at 1.54 Å, 1 Sb at 1.94 Å
O ×9 at 0.6320 0.5018 0.7437; neighbours 1 P at 1.54 Å, 1 Sb at 1.93 Å
O ×9 at 0.8668 0.7782 0.8009; neighbours 1 P at 1.49 Å, 1 Cu at 1.93 Å
O ×9 at 0.1107 0.5801 0.8662; neighbours 1 P at 1.55 Å, 1 Sb at 1.94 Å
O ×9 at 0.0933 0.8684 0.9018; neighbours 1 P at 1.49 Å, 1 Cu at 1.95 Å
O ×9 at 0.8334 0.5346 0.9213; neighbours 1 P at 1.53 Å, 1 Sb at 1.93 Å
O ×9 at 0.0139 0.2037 0.6906; neighbours 1 P at 1.54 Å, 1 Sb at 1.94 Å
Volume 426.4 Å³ per formula unit, formation energy -1598 kcal/mol

### Cu2Ti3SbP6O24
Space group P1 (No. 1), 36 atoms in the conventional cell
Cell: a = 8.554 Å, b = 8.559 Å, c = 8.714 Å, α = 90.18 °, β = 119.13 °, γ = 119.90 °
Ti ×1 at 0.2779 0.1449 0.4311; neighbours 6 O at 1.87–2.04 Å
Ti ×1 at 0.7255 0.3647 0.0690; neighbours 6 O at 1.87–2.01 Å
Ti ×1 at 0.2940 0.6467 0.9282; neighbours 6 O at 1.87–2.07 Å
Cu ×1 at 0.1271 0.9945 0.0207; neighbours 3 O at 1.94–2.34 Å
Cu ×1 at 0.8606 0.4357 0.4855; neighbours 2 O at 1.97 Å
Sb ×1 at 0.7103 0.8632 0.5734; neighbours 6 O at 2.01–2.25 Å
P ×1 at 0.2115 0.7514 0.2520; neighbours 4 O at 1.52–1.54 Å
P ×1 at 0.7867 0.0436 0.2460; neighbours 4 O at 1.52–1.54 Å
P ×1 at 0.4951 0.5346 0.7514; neighbours 4 O at 1.51–1.54 Å
P ×1 at 0.2295 0.9660 0.7559; neighbours 4 O at 1.51–1.55 Å
P ×1 at 0.7879 0.2605 0.7482; neighbours 4 O at 1.51–1.54 Å
P ×1 at 0.4863 0.4514 0.2386; neighbours 4 O at 1.52–1.55 Å
O ×1 at 0.8250 0.3385 0.9278; neighbours 1 P at 1.51 Å, 1 Ti at 1.87 Å
O ×1 at 0.6049 0.4860 0.9218; neighbours 1 P at 1.51 Å, 1 Ti at 1.89 Å
O ×1 at 0.2233 0.9375 0.2562; neighbours 1 P at 1.54 Å, 1 Cu at 1.97 Å, 1 Ti at 2.04 Å
O ×1 at 0.4556 0.1229 0.9195; neighbours 1 P at 1.51 Å, 1 Ti at 1.90 Å
O ×1 at 0.3980 0.7770 0.4380; neighbours 1 P at 1.53 Å, 1 Sb at 2.01 Å
O ×1 at 0.0019 0.5994 0.2318; neighbours 1 P at 1.52 Å, 1 Ti at 1.90 Å
O ×1 at 0.9745 0.0386 0.2747; neighbours 1 P at 1.52 Å, 1 Ti at 1.90 Å
O ×1 at 0.8273 0.2334 0.2226; neighbours 1 P at 1.52 Å, 1 Ti at 1.91 Å
O ×1 at 0.3534 0.3636 0.5752; neighbours 1 P at 1.54 Å, 1 Ti at 1.87 Å
O ×1 at 0.6397 0.4065 0.2349; neighbours 1 P at 1.55 Å, 1 Cu at 1.98 Å, 1 Ti at 2.01 Å
O ×1 at 0.6762 0.7094 0.7498; neighbours 1 P at 1.53 Å, 1 Sb at 2.06 Å
O ×1 at 0.2042 0.9863 0.5731; neighbours 1 P at 1.52 Å, 1 Ti at 1.92 Å
O ×1 at 0.7704 0.0360 0.4137; neighbours 1 P at 1.53 Å, 1 Sb at 2.08 Å
O ×1 at 0.3196 0.2777 0.2551; neighbours 1 P at 1.53 Å, 1 Ti at 1.98 Å, 1 Cu at 2.34 Å
O ×1 at 0.3457 0.5771 0.7583; neighbours 1 P at 1.52 Å, 1 Ti at 1.91 Å
O ×1 at 0.6351 0.6254 0.4102; neighbours 1 P at 1.52 Å, 1 Sb at 2.09 Å
O ×1 at 0.1847 0.7712 0.7643; neighbours 1 P at 1.52 Å, 1 Ti at 1.94 Å
O ×1 at 0.0667 0.9841 0.7738; neighbours 1 P at 1.55 Å, 1 Cu at 1.94 Å, 1 Sb at 2.25 Å
O ×1 at 0.9765 0.4146 0.7373; neighbours 1 P at 1.54 Å, 1 Cu at 1.97 Å, 1 Ti at 2.07 Å
O ×1 at 0.5756 0.2179 0.5790; neighbours 1 P at 1.53 Å, 1 Ti at 1.94 Å
O ×1 at 0.5761 0.8714 0.0750; neighbours 1 P at 1.54 Å, 1 Ti at 1.87 Å
O ×1 at 0.7871 0.0814 0.7558; neighbours 1 P at 1.53 Å, 1 Sb at 2.05 Å
O ×1 at 0.3646 0.4869 0.0612; neighbours 1 P at 1.52 Å, 1 Ti at 1.93 Å
O ×1 at 0.2213 0.7000 0.0908; neighbours 1 P at 1.52 Å, 1 Ti at 1.93 Å
Volume 456.9 Å³ per formula unit, formation energy -2021 kcal/mol

### Cu2V3SbP6O24
Space group P1 (No. 1), 36 atoms in the conventional cell
Cell: a = 8.410 Å, b = 8.490 Å, c = 8.507 Å, α = 60.21 °, β = 61.76 °, γ = 60.42 °
V ×1 at 0.0700 0.6414 0.6403; neighbours 6 O at 1.94–2.10 Å
V ×1 at 0.4183 0.8590 0.8549; neighbours 6 O at 1.83–1.96 Å
V ×1 at 0.9236 0.3622 0.3564; neighbours 6 O at 1.95–2.09 Å
Cu ×1 at 0.0245 0.9643 0.1243; neighbours 3 O at 1.97–2.09 Å
Cu ×1 at 0.4969 0.5020 0.4988; neighbours 6 O at 2.03–2.32 Å
Sb ×1 at 0.5812 0.1418 0.1308; neighbours 6 O at 1.90–1.95 Å
P ×1 at 0.2415 0.2528 0.9572; neighbours 4 O at 1.49–1.55 Å
P ×1 at 0.2557 0.9546 0.5312; neighbours 4 O at 1.50–1.55 Å
P ×1 at 0.2625 0.5332 0.2533; neighbours 4 O at 1.50–1.54 Å
P ×1 at 0.7336 0.4699 0.7434; neighbours 4 O at 1.50–1.56 Å
P ×1 at 0.7373 0.0490 0.4699; neighbours 4 O at 1.50–1.59 Å
P ×1 at 0.7524 0.7492 0.0327; neighbours 4 O at 1.49–1.56 Å
O ×1 at 0.0725 0.1141 0.5003; neighbours 1 P at 1.50 Å, 1 V at 1.95 Å
O ×1 at 0.0842 0.4941 0.3101; neighbours 1 P at 1.50 Å, 1 V at 1.95 Å
O ×1 at 0.0741 0.2992 0.1214; neighbours 1 P at 1.49 Å, 1 V at 1.97 Å
O ×1 at 0.2428 0.0816 0.9389; neighbours 1 P at 1.53 Å, 1 V at 1.96 Å, 1 Cu at 2.09 Å
O ×1 at 0.4353 0.1984 0.9826; neighbours 1 P at 1.55 Å, 1 Sb at 1.90 Å
O ×1 at 0.2509 0.4168 0.7668; neighbours 1 P at 1.52 Å, 1 V at 1.94 Å, 1 Cu at 2.32 Å
O ×1 at 0.2634 0.9312 0.7189; neighbours 1 P at 1.54 Å, 1 V at 1.83 Å
O ×1 at 0.2752 0.7581 0.5471; neighbours 1 P at 1.53 Å, 1 V at 2.05 Å, 1 Cu at 2.13 Å
O ×1 at 0.5537 0.6212 0.8135; neighbours 1 P at 1.51 Å, 1 V at 1.89 Å
O ×1 at 0.2848 0.5432 0.4172; neighbours 1 P at 1.54 Å, 1 Cu at 2.03 Å, 1 V at 2.10 Å
O ×1 at 0.7526 0.2708 0.9074; neighbours 1 P at 1.56 Å, 1 Sb at 1.95 Å
O ×1 at 0.5609 0.0057 0.6189; neighbours 1 P at 1.50 Å, 1 V at 1.93 Å
O ×1 at 0.4342 0.9977 0.3667; neighbours 1 P at 1.55 Å, 1 Sb at 1.94 Å
O ×1 at 0.2542 0.7271 0.0890; neighbours 1 P at 1.54 Å, 1 V at 1.96 Å, 1 Cu at 2.02 Å
O ×1 at 0.7107 0.4579 0.5799; neighbours 1 P at 1.55 Å, 1 Cu at 2.03 Å, 1 V at 2.09 Å
O ×1 at 0.4469 0.3750 0.1907; neighbours 1 P at 1.54 Å, 1 Sb at 1.93 Å
O ×1 at 0.7192 0.2479 0.4451; neighbours 1 P at 1.53 Å, 1 V at 2.04 Å, 1 Cu at 2.13 Å
O ×1 at 0.7536 0.0635 0.2690; neighbours 1 P at 1.59 Å, 1 Sb at 1.95 Å, 1 Cu at 1.97 Å
O ×1 at 0.7384 0.5854 0.2242; neighbours 1 P at 1.53 Å, 1 V at 1.98 Å, 1 Cu at 2.32 Å
O ×1 at 0.5700 0.8143 0.9846; neighbours 1 P at 1.54 Å, 1 V at 1.85 Å
O ×1 at 0.7547 0.9147 0.0627; neighbours 1 P at 1.56 Å, 1 Sb at 1.93 Å
O ×1 at 0.9296 0.7017 0.8762; neighbours 1 P at 1.49 Å, 1 V at 1.97 Å
O ×1 at 0.9150 0.5076 0.6806; neighbours 1 P at 1.50 Å, 1 V at 1.94 Å
O ×1 at 0.9253 0.8935 0.4950; neighbours 1 P at 1.51 Å, 1 V at 1.95 Å
Volume 437.0 Å³ per formula unit, formation energy -1876 kcal/mol

### Cu8Sm6P8O3
Space group C222 (No. 21), 50 atoms in the conventional cell
Cell: a = 5.511 Å, b = 25.987 Å, c = 5.511 Å
Sm ×8 at 0.2652 0.9507 0.2347; neighbours 3 O at 2.23–2.33 Å, 4 P at 3.03–3.12 Å, 4 Cu at 3.25–3.45 Å
Sm ×4 at 0.2500 0.7500 0.7493; neighbours 8 P at 2.97 Å, 8 Cu at 3.13–3.19 Å, 4 Sm at 3.89 Å
Cu ×4 at 0.0000 0.6528 0.0000; neighbours 4 P at 2.40 Å, 4 Cu at 2.76 Å, 4 Sm at 3.19–3.25 Å
Cu ×4 at 0.5000 0.6555 0.5000; neighbours 4 P at 2.35–2.37 Å, 4 Cu at 2.76 Å, 4 Sm at 3.13–3.45 Å
Cu ×4 at 0.5000 0.6533 0.0000; neighbours 4 P at 2.36–2.39 Å, 4 Cu at 2.76 Å, 4 Sm at 3.18–3.33 Å
Cu ×4 at 0.0000 0.6532 0.5000; neighbours 4 P at 2.36–2.40 Å, 4 Cu at 2.76 Å, 4 Sm at 3.18–3.33 Å
P ×8 at 0.7433 0.6018 0.2569; neighbours 4 Cu at 2.35–2.40 Å, 4 Sm at 3.03–3.12 Å
P ×8 at 0.2511 0.7930 0.2482; neighbours 1 P at 2.23 Å, 4 Cu at 2.37–2.40 Å, 4 Sm at 2.97 Å
O ×2 at 0.0000 0.5000 0.0000; neighbours 4 Sm at 2.23 Å
O ×2 at 0.0000 0.5000 0.5000; neighbours 4 Sm at 2.33 Å
O ×2 at 0.5000 0.5000 0.0000; neighbours 4 Sm at 2.33 Å
Volume 394.6 Å³ per formula unit, formation energy -802 kcal/mol

### Cu3SnP4O16
Space group Pm (No. 6), 24 atoms in the conventional cell
Cell: a = 4.959 Å, b = 5.945 Å, c = 9.852 Å, β = 91.81 °
Cu ×1 at 0.1245 0.0000 0.3090; neighbours 4 O at 1.82–1.84 Å
Cu ×1 at 0.3832 0.0000 0.8009; neighbours 4 O at 1.86–1.96 Å
Cu ×1 at 0.6266 0.5000 0.1945; neighbours 4 O at 1.83 Å
Sn ×1 at 0.9588 0.5000 0.7138; neighbours 6 O at 1.98–2.14 Å
P ×1 at 0.0858 0.5000 0.3884; neighbours 4 O at 1.53 Å
P ×1 at 0.4154 0.5000 0.9006; neighbours 4 O at 1.51–1.56 Å
P ×1 at 0.5645 0.0000 0.1118; neighbours 4 O at 1.51–1.54 Å
P ×1 at 0.9245 0.0000 0.5967; neighbours 4 O at 1.51–1.56 Å
O ×1 at 0.1526 0.5000 0.5417; neighbours 1 P at 1.54 Å, 1 Sn at 1.98 Å
O ×2 at 0.2208 0.7016 0.3219; neighbours 1 P at 1.53 Å, 1 Cu at 1.84 Å
O ×1 at 0.2244 0.0000 0.6271; neighbours 1 P at 1.51 Å, 1 Cu at 1.86 Å
O ×1 at 0.2606 0.0000 0.1394; neighbours 1 P at 1.54 Å, 1 Cu at 1.82 Å
O ×2 at 0.2521 0.6926 0.8283; neighbours 1 P at 1.56 Å, 1 Cu at 1.96 Å, 1 Sn at 2.14 Å
O ×1 at 0.3808 0.5000 0.0523; neighbours 1 P at 1.51 Å, 1 Cu at 1.83 Å
O ×1 at 0.5977 0.0000 0.9601; neighbours 1 P at 1.51 Å, 1 Cu at 1.87 Å
O ×2 at 0.7126 0.2005 0.1804; neighbours 1 P at 1.54 Å, 1 Cu at 1.84 Å
O ×1 at 0.7127 0.5000 0.8710; neighbours 1 P at 1.51 Å, 1 Sn at 2.00 Å
O ×1 at 0.7777 0.5000 0.3665; neighbours 1 P at 1.54 Å, 1 Cu at 1.83 Å
O ×2 at 0.7809 0.2054 0.6613; neighbours 1 P at 1.56 Å, 1 Sn at 2.02 Å
O ×1 at 0.8772 0.0000 0.4426; neighbours 1 P at 1.53 Å, 1 Cu at 1.83 Å
Volume 290.3 Å³ per formula unit, formation energy -1016 kcal/mol

### CuTi3Sn2P6O24
Space group P1 (No. 1), 36 atoms in the conventional cell
Cell: a = 8.240 Å, b = 8.257 Å, c = 8.961 Å, α = 116.45 °, β = 90.07 °, γ = 119.47 °
Ti ×1 at 0.1461 0.2929 0.4414; neighbours 6 O at 1.88–2.01 Å
Ti ×1 at 0.3570 0.7095 0.0611; neighbours 6 O at 1.90–1.94 Å
Ti ×1 at 0.6590 0.3146 0.9660; neighbours 6 O at 1.82–2.15 Å
Cu ×1 at 0.8312 0.6707 0.5241; neighbours 6 O at 1.93–2.45 Å
Sn ×1 at 0.9678 0.9439 0.9239; neighbours 3 O at 2.12–2.20 Å
Sn ×1 at 0.5225 0.0477 0.5453; neighbours 4 O at 2.25–2.90 Å
P ×1 at 0.4598 0.2050 0.2581; neighbours 4 O at 1.50–1.56 Å
P ×1 at 0.7514 0.7918 0.2583; neighbours 4 O at 1.50–1.57 Å
P ×1 at 0.9638 0.4957 0.7464; neighbours 4 O at 1.51–1.56 Å
P ×1 at 0.2608 0.2283 0.7597; neighbours 4 O at 1.51–1.55 Å
P ×1 at 0.5308 0.7864 0.7442; neighbours 4 O at 1.51–1.55 Å
P ×1 at 0.0402 0.5050 0.2528; neighbours 4 O at 1.50–1.57 Å
O ×1 at 0.4966 0.8092 0.9170; neighbours 1 P at 1.52 Å, 1 Ti at 1.92 Å
O ×1 at 0.1140 0.5994 0.9111; neighbours 1 P at 1.51 Å, 1 Ti at 1.94 Å
O ×1 at 0.3117 0.2672 0.3012; neighbours 1 P at 1.53 Å, 1 Ti at 1.88 Å
O ×1 at 0.3303 0.4394 0.9265; neighbours 1 P at 1.51 Å, 1 Ti at 1.90 Å
O ×1 at 0.6351 0.3339 0.4082; neighbours 1 P at 1.50 Å, 1 Cu at 2.10 Å, 1 Sn at 2.90 Å
O ×1 at 0.3579 0.9646 0.1952; neighbours 1 P at 1.52 Å, 1 Ti at 1.90 Å
O ×1 at 0.9558 0.9898 0.3086; neighbours 1 P at 1.53 Å, 1 Ti at 1.90 Å
O ×1 at 0.6043 0.8351 0.2101; neighbours 1 P at 1.53 Å, 1 Ti at 1.92 Å
O ×1 at 0.9760 0.3307 0.5882; neighbours 1 P at 1.51 Å, 1 Ti at 1.97 Å
O ×1 at 0.2315 0.6118 0.2116; neighbours 1 P at 1.52 Å, 1 Ti at 1.92 Å
O ×1 at 0.9758 0.6740 0.7206; neighbours 1 P at 1.55 Å, 1 Cu at 2.11 Å, 1 Sn at 2.20 Å
O ×1 at 0.2618 0.2472 0.5988; neighbours 1 P at 1.52 Å, 1 Ti at 1.97 Å
O ×1 at 0.7089 0.7398 0.3999; neighbours 1 P at 1.50 Å, 1 Cu at 1.93 Å
O ×1 at 0.0337 0.3460 0.3005; neighbours 1 P at 1.53 Å, 1 Ti at 1.88 Å
O ×1 at 0.7603 0.3684 0.7700; neighbours 1 P at 1.56 Å, 1 Ti at 2.08 Å, 1 Sn at 2.25 Å
O ×1 at 0.0165 0.6736 0.3917; neighbours 1 P at 1.50 Å, 1 Cu at 1.93 Å
O ×1 at 0.4113 0.1707 0.7743; neighbours 1 P at 1.55 Å, 1 Ti at 2.08 Å, 1 Sn at 2.27 Å
O ×1 at 0.0614 0.0514 0.7461; neighbours 1 P at 1.53 Å, 1 Sn at 2.12 Å, 1 Cu at 2.45 Å
O ×1 at 0.6038 0.0097 0.7637; neighbours 1 P at 1.55 Å, 1 Ti at 2.15 Å, 1 Sn at 2.26 Å
O ×1 at 0.3501 0.6115 0.5915; neighbours 1 P at 1.51 Å, 1 Ti at 2.01 Å
O ×1 at 0.7333 0.6003 0.0888; neighbours 1 P at 1.57 Å, 1 Ti at 1.85 Å
O ×1 at 0.6973 0.7474 0.7197; neighbours 1 P at 1.55 Å, 1 Cu at 2.10 Å, 1 Sn at 2.18 Å
O ×1 at 0.8752 0.3573 0.0778; neighbours 1 P at 1.57 Å, 1 Ti at 1.83 Å
O ×1 at 0.5066 0.2299 0.0975; neighbours 1 P at 1.56 Å, 1 Ti at 1.82 Å
Volume 455.8 Å³ per formula unit, formation energy -2098 kcal/mol

### Sr3Cu3P4O16
Space group P2_1/c (No. 14), 52 atoms in the conventional cell
Cell: a = 9.164 Å, b = 4.916 Å, c = 17.290 Å, β = 119.82 °
Sr ×4 at 0.6931 0.5349 0.2366; neighbours 9 O at 2.49–2.97 Å
Sr ×2 at 0.0000 0.0000 0.0000; neighbours 6 O at 2.44–2.53 Å
Cu ×4 at 0.7948 0.0331 0.1212; neighbours 5 O at 1.91–2.15 Å
Cu ×2 at 0.5000 0.5000 0.0000; neighbours 4 O at 1.94 Å
P ×4 at 0.0329 0.5234 0.1631; neighbours 4 O at 1.51–1.56 Å
P ×4 at 0.5600 0.0121 0.9120; neighbours 4 O at 1.51–1.57 Å
O ×4 at 0.4245 0.3076 0.4183; neighbours 1 P at 1.57 Å, 2 Cu at 1.95–2.09 Å, 1 Sr at 2.69 Å
O ×4 at 0.4964 0.2137 0.5931; neighbours 1 P at 1.54 Å, 1 Cu at 1.94 Å, 1 Sr at 2.54 Å
O ×4 at 0.2705 0.5655 0.5042; neighbours 1 P at 1.53 Å, 1 Cu at 1.95 Å, 1 Sr at 2.47 Å
O ×4 at 0.1734 0.0167 0.7619; neighbours 1 P at 1.56 Å, 1 Cu at 1.91 Å, 2 Sr at 2.52–2.97 Å
O ×4 at 0.0208 0.8311 0.1435; neighbours 1 P at 1.54 Å, 1 Cu at 2.15 Å, 2 Sr at 2.53–2.60 Å
O ×4 at 0.1381 0.9245 0.3514; neighbours 1 P at 1.54 Å, 1 Cu at 2.00 Å, 1 Sr at 2.71 Å
O ×4 at 0.4368 0.9105 0.1717; neighbours 1 P at 1.51 Å, 2 Sr at 2.49–2.75 Å
O ×4 at 0.0936 0.1310 0.6087; neighbours 1 P at 1.51 Å, 2 Sr at 2.44–2.91 Å
Volume 337.9 Å³ per formula unit, formation energy -1538 kcal/mol